Crystal structures (calculated, from a machine-learned potential, ±0.04 eV/atom)

K3Ti4Ge3O20
Space group P1 (No. 1), 60 atoms in the conventional cell
Cell: a = 7.862 Å, b = 11.205 Å, c = 11.214 Å, α = 90.23 °, β = 90.33 °, γ = 90.47 °
K ×1 at 0.4926 0.2664 0.2346; neighbours 7 O at 2.80–3.42 Å
K ×1 at 0.5218 0.7774 0.2310; neighbours 8 O at 2.68–3.39 Å
K ×1 at 0.4987 0.7430 0.7658; neighbours 6 O at 2.78–3.49 Å
K ×1 at 0.4751 0.2686 0.7200; neighbours 8 O at 2.69–3.41 Å
K ×1 at 0.9939 0.9849 0.4630; neighbours 7 O at 2.71–3.39 Å
K ×1 at 0.9990 0.4600 0.0406; neighbours 6 O at 2.66–3.51 Å
Ti ×1 at 0.8346 0.3520 0.4886; neighbours 7 O at 1.84–2.26 Å
Ti ×1 at 0.8628 0.8394 0.9890; neighbours 7 O at 1.86–2.25 Å
Ti ×1 at 0.8490 0.6563 0.4855; neighbours 6 O at 1.80–2.14 Å
Ti ×1 at 0.8384 0.1573 0.9897; neighbours 7 O at 1.85–2.51 Å
Ti ×1 at 0.1375 0.5121 0.6608; neighbours 7 O at 1.85–2.23 Å
Ti ×1 at 0.1509 0.0143 0.8433; neighbours 6 O at 1.79–2.14 Å
Ti ×1 at 0.1613 0.5126 0.3429; neighbours 7 O at 1.85–2.51 Å
Ti ×1 at 0.1672 0.0131 0.1462; neighbours 7 O at 1.84–2.27 Å
Ge ×1 at 1.0000 0.2384 0.2639; neighbours 4 O at 1.74–1.77 Å
Ge ×1 at 0.0082 0.7438 0.2250; neighbours 4 O at 1.72–1.77 Å
Ge ×1 at 0.0003 0.7573 0.7413; neighbours 4 O at 1.74–1.76 Å
Ge ×1 at 0.9912 0.2740 0.7576; neighbours 4 O at 1.71–1.76 Å
Ge ×1 at 0.4912 0.4992 0.4964; neighbours 4 O at 1.74–1.76 Å
Ge ×1 at 0.5092 0.0037 0.0009; neighbours 4 O at 1.74–1.76 Å
O ×1 at 0.1265 0.3664 0.2586; neighbours 1 Ge at 1.74 Å, 1 Ti at 1.91 Å, 2 K at 2.84–3.11 Å
O ×1 at 0.1399 0.8665 0.2356; neighbours 1 Ge at 1.72 Å, 1 Ti at 1.94 Å, 2 K at 3.10–3.17 Å
O ×1 at 0.1678 0.6570 0.7423; neighbours 1 Ge at 1.74 Å, 1 Ti at 1.87 Å, 1 K at 2.78 Å
O ×1 at 0.1170 0.1445 0.7538; neighbours 1 Ge at 1.76 Å, 1 Ti at 1.79 Å, 1 K at 3.15 Å
O ×1 at 0.8552 0.2693 0.6377; neighbours 1 Ge at 1.71 Å, 1 Ti at 1.92 Å, 1 K at 3.13 Å
O ×1 at 0.8370 0.7573 0.8451; neighbours 1 Ge at 1.74 Å, 1 Ti at 1.86 Å, 1 K at 2.80 Å
O ×1 at 0.8852 0.7485 0.3570; neighbours 1 Ge at 1.77 Å, 1 Ti at 1.80 Å, 2 K at 3.01–3.20 Å
O ×1 at 0.8747 0.2415 0.1355; neighbours 1 Ge at 1.74 Å, 1 Ti at 1.90 Å, 2 K at 2.84–3.22 Å
O ×1 at 0.8809 0.2199 0.3959; neighbours 1 Ge at 1.77 Å, 1 Ti at 1.85 Å, 1 K at 2.89 Å
O ×1 at 0.8399 0.7404 0.1207; neighbours 1 Ge at 1.76 Å, 1 Ti at 1.86 Å, 2 K at 2.83–3.51 Å
O ×1 at 0.8876 0.7625 0.6052; neighbours 1 Ge at 1.76 Å, 1 Ti at 1.81 Å, 1 K at 3.08 Å
O ×1 at 0.8869 0.2880 0.8954; neighbours 1 Ge at 1.76 Å, 1 Ti at 1.85 Å, 1 K at 2.66 Å
O ×1 at 0.1555 0.3819 0.7607; neighbours 1 Ge at 1.76 Å, 1 Ti at 1.85 Å, 2 K at 2.86–3.49 Å
O ×1 at 0.1131 0.8938 0.7391; neighbours 1 Ge at 1.76 Å, 1 Ti at 1.80 Å, 2 K at 3.39–3.49 Å
O ×1 at 0.1127 0.6063 0.2115; neighbours 1 Ge at 1.76 Å, 1 Ti at 1.85 Å, 1 K at 2.66 Å
O ×1 at 0.1239 0.1079 0.2770; neighbours 1 Ge at 1.77 Å, 1 Ti at 1.84 Å, 2 K at 2.71–3.42 Å
O ×1 at 0.1183 0.3747 0.5165; neighbours 1 O at 1.33 Å, 3 Ti at 2.23–2.51 Å
O ×1 at 0.1034 0.9031 0.9927; neighbours 1 O at 1.45 Å, 3 Ti at 2.02–2.17 Å
O ×1 at 0.1107 0.6051 0.4909; neighbours 1 O at 1.45 Å, 3 Ti at 2.00–2.19 Å
O ×1 at 0.0993 0.1108 0.0027; neighbours 1 O at 1.44 Å, 3 Ti at 2.02–2.13 Å
O ×1 at 0.8965 0.5095 0.5971; neighbours 1 O at 1.45 Å, 3 Ti at 2.02–2.19 Å
O ×1 at 0.8898 0.0089 0.8970; neighbours 1 O at 1.45 Å, 3 Ti at 2.00–2.18 Å
O ×1 at 0.9017 0.4969 0.3899; neighbours 1 O at 1.44 Å, 3 Ti at 2.04–2.12 Å
O ×1 at 0.8823 0.9849 0.1277; neighbours 1 O at 1.33 Å, 3 Ti at 2.25–2.51 Å
O ×1 at 0.6215 0.6265 0.4832; neighbours 1 Ge at 1.76 Å, 1 Ti at 1.82 Å, 1 K at 3.39 Å
O ×1 at 0.6126 0.1378 0.0356; neighbours 1 Ge at 1.74 Å, 1 Ti at 1.86 Å, 1 K at 2.82 Å
O ×1 at 0.6081 0.3694 0.5240; neighbours 1 Ge at 1.75 Å, 1 Ti at 1.84 Å, 1 K at 2.69 Å
O ×1 at 0.6266 0.8737 0.9853; neighbours 1 Ge at 1.74 Å, 1 Ti at 1.90 Å, 2 K at 3.02–3.08 Å
O ×1 at 0.3870 0.4676 0.3621; neighbours 1 Ge at 1.74 Å, 1 Ti at 1.86 Å, 1 K at 2.80 Å
O ×1 at 0.3920 0.9735 0.1304; neighbours 1 Ge at 1.76 Å, 1 Ti at 1.84 Å, 1 K at 2.68 Å
O ×1 at 0.3740 0.5150 0.6261; neighbours 1 Ge at 1.74 Å, 1 Ti at 1.90 Å, 2 K at 3.07–3.14 Å
O ×1 at 0.3789 0.0149 0.8738; neighbours 1 Ge at 1.76 Å, 1 Ti at 1.82 Å, 2 K at 3.41 Å
O ×1 at 0.2200 0.2805 0.5177; neighbours 1 O at 1.33 Å, 1 K at 3.02 Å
O ×1 at 0.1064 0.7742 0.9856; neighbours 1 O at 1.45 Å, 1 Ti at 2.06 Å
O ×1 at 0.2412 0.6661 0.4236; neighbours 1 O at 1.45 Å, 1 Ti at 2.03 Å, 1 K at 3.33 Å
O ×1 at 0.2335 0.1720 0.0674; neighbours 1 O at 1.44 Å, 1 Ti at 2.06 Å, 1 K at 2.95 Å
O ×1 at 0.8945 0.5251 0.7252; neighbours 1 O at 1.45 Å, 1 Ti at 2.05 Å
O ×1 at 0.7570 0.0752 0.8378; neighbours 1 O at 1.45 Å, 1 Ti at 2.03 Å, 1 K at 3.38 Å
O ×1 at 0.7732 0.4283 0.3269; neighbours 1 O at 1.44 Å, 1 Ti at 2.06 Å, 1 K at 3.02 Å
O ×1 at 0.7846 0.9810 0.2239; neighbours 1 O at 1.33 Å, 2 K at 3.07–3.14 Å
Volume 493.9 Å³ per formula unit, formation energy -2.076 eV/atom

---

KU11Ge2O38
Space group P-31c (No. 163), 104 atoms in the conventional cell
Cell: a = 10.198 Å, c = 17.248 Å
K ×2 at 0.3333 0.6667 0.2500; neighbours 12 O at 2.79–3.49 Å
U ×6 at 0.2855 0.1428 0.2500; neighbours 7 O at 1.77–2.52 Å
U ×4 at 0.6667 0.3333 0.4002; neighbours 6 O at 2.05–2.10 Å
U ×12 at 0.3376 0.3587 0.4394; neighbours 7 O at 1.78–2.44 Å
Ge ×4 at 0.0000 0.0000 0.9010; neighbours 4 O at 1.71–1.75 Å
O ×12 at 0.4699 0.2883 0.3453; neighbours 3 U at 2.05–2.44 Å
O ×12 at 0.3520 0.4944 0.3703; neighbours 1 U at 1.78 Å, 1 K at 2.79 Å
O ×12 at 0.9840 0.8306 0.3684; neighbours 1 Ge at 1.75 Å, 2 U at 2.29–2.39 Å
O ×12 at 0.3204 0.2209 0.5137; neighbours 2 U at 1.84–2.40 Å
O ×12 at 0.2913 0.9809 0.2827; neighbours 1 U at 1.77 Å, 1 K at 3.49 Å
O ×2 at 0.0000 0.0000 0.0000; neighbours 2 Ge at 1.71 Å
O ×12 at 0.5429 0.1365 0.4666; neighbours 3 U at 2.10–2.33 Å
O ×2 at 0.0000 0.0000 0.2500; neighbours 3 U at 2.52 Å
Volume 776.7 Å³ per formula unit, formation energy -3.031 eV/atom

---

K10WGe18O4
Space group P2_1/c (No. 14), 132 atoms in the conventional cell
Cell: a = 13.801 Å, b = 15.412 Å, c = 17.250 Å, β = 91.10 °
K ×4 at 0.8571 0.2593 0.3870; neighbours 1 O at 2.64 Å, 7 Ge at 3.41–3.82 Å, 2 K at 4.32–4.46 Å
K ×4 at 0.1309 0.4000 0.3350; neighbours 9 Ge at 3.39–3.97 Å, 5 K at 3.85–4.54 Å
K ×4 at 0.7566 0.5033 0.4782; neighbours 8 Ge at 3.31–3.98 Å, 5 K at 3.77–4.70 Å
K ×4 at 0.7873 0.6773 0.0465; neighbours 2 O at 2.58–3.27 Å, 6 Ge at 3.24–3.88 Å, 1 K at 4.14 Å
K ×4 at 0.7078 0.2213 0.1120; neighbours 1 O at 2.56 Å, 7 Ge at 3.30–3.96 Å, 2 K at 4.20–4.22 Å
K ×4 at 0.9727 0.0194 0.3927; neighbours 3 O at 2.68–3.42 Å, 5 Ge at 3.62–3.98 Å, 1 K at 4.54 Å
K ×4 at 0.6759 0.0506 0.3139; neighbours 2 O at 2.72–2.92 Å, 6 Ge at 3.41–3.80 Å, 2 K at 4.38–4.40 Å
K ×4 at 0.7801 0.4719 0.2083; neighbours 2 O at 2.80–2.87 Å, 5 Ge at 3.30–3.90 Å, 2 K at 4.42–4.70 Å
K ×4 at 0.5620 0.6044 0.3508; neighbours 10 Ge at 3.35–3.96 Å, 5 K at 3.77–4.82 Å
K ×4 at 0.5029 0.3939 0.0575; neighbours 3 O at 2.64–3.28 Å, 4 Ge at 3.34–3.71 Å, 1 K at 4.82 Å
Ge ×4 at 0.1965 0.1538 0.1615; neighbours 4 Ge at 2.55–2.62 Å, 3 K at 3.42–3.60 Å
Ge ×4 at 0.0883 0.1669 0.0356; neighbours 4 Ge at 2.53–2.74 Å, 3 K at 3.29–3.67 Å
Ge ×4 at 0.0455 0.0525 0.1517; neighbours 5 Ge at 2.59–2.87 Å, 3 K at 3.39–3.65 Å
Ge ×4 at 0.0718 0.1857 0.2666; neighbours 5 Ge at 2.57–2.87 Å, 5 K at 3.60–3.90 Å
Ge ×4 at 0.1214 0.3047 0.1486; neighbours 4 Ge at 2.55–2.83 Å, 3 K at 3.54–3.63 Å
Ge ×4 at 0.9149 0.1292 0.0669; neighbours 4 Ge at 2.53–2.64 Å, 4 K at 3.30–3.97 Å
Ge ×4 at 0.9031 0.1339 0.2174; neighbours 4 Ge at 2.59–2.63 Å, 5 K at 3.49–3.80 Å
Ge ×4 at 0.9496 0.2989 0.2084; neighbours 4 Ge at 2.59–2.63 Å, 5 K at 3.41–3.98 Å
Ge ×4 at 0.9694 0.2934 0.0594; neighbours 4 Ge at 2.58–2.64 Å, 4 K at 3.42–3.90 Å
Ge ×4 at 0.5562 0.6696 0.1415; neighbours 4 Ge at 2.58–2.63 Å, 4 K at 3.62–3.78 Å
Ge ×4 at 0.5923 0.2469 0.4243; neighbours 5 Ge at 2.55–2.83 Å, 4 K at 3.41–3.77 Å
Ge ×4 at 0.5956 0.7982 0.0472; neighbours 4 Ge at 2.54–2.76 Å, 4 K at 3.24–3.98 Å
Ge ×4 at 0.6385 0.7984 0.2149; neighbours 4 Ge at 2.60–2.79 Å, 2 K at 3.66–3.96 Å
Ge ×4 at 0.5538 0.2493 0.2626; neighbours 5 Ge at 2.58–2.83 Å, 3 K at 3.35–3.60 Å
Ge ×4 at 0.5444 0.4054 0.4583; neighbours 4 Ge at 2.54–2.65 Å, 4 K at 3.31–3.96 Å
Ge ×4 at 0.6106 0.9368 0.1307; neighbours 4 Ge at 2.58–2.65 Å, 4 K at 3.47–3.71 Å
Ge ×4 at 0.5023 0.9089 0.2492; neighbours 4 Ge at 2.59–2.61 Å, 3 K at 3.34–3.58 Å
Ge ×4 at 0.6475 0.3697 0.3363; neighbours 4 Ge at 2.55–2.62 Å, 4 K at 3.30–3.81 Å
W ×4 at 0.7529 0.4517 0.0080; neighbours 4 O at 1.78 Å
O ×4 at 0.8425 0.9825 0.5559; neighbours 1 W at 1.79 Å, 4 K at 2.58–3.42 Å
O ×4 at 0.6588 0.9807 0.4706; neighbours 1 W at 1.78 Å, 4 K at 2.64–3.28 Å
O ×4 at 0.7022 0.3834 0.0797; neighbours 1 W at 1.78 Å, 3 K at 2.56–2.80 Å
O ×4 at 0.8043 0.1010 0.4265; neighbours 1 W at 1.78 Å, 3 K at 2.64–2.72 Å
Volume 917.1 Å³ per formula unit, formation energy -0.574 eV/atom

---

K2ZnGeO4
Space group Pca2_1 (No. 29), 64 atoms in the conventional cell
Cell: a = 11.047 Å, b = 5.506 Å, c = 15.774 Å
K ×4 at 0.7359 0.9500 0.0057; neighbours 9 O at 2.68–3.46 Å
K ×4 at 0.7320 0.4492 0.8717; neighbours 8 O at 2.75–3.26 Å
K ×4 at 0.5180 0.9939 0.6262; neighbours 7 O at 2.61–3.43 Å
K ×4 at 0.9835 0.4919 0.7474; neighbours 8 O at 2.59–3.53 Å
Zn ×4 at 0.5094 0.4864 0.4983; neighbours 4 O at 1.96 Å
Zn ×4 at 0.2388 0.0355 0.7520; neighbours 4 O at 1.94–1.97 Å
Ge ×4 at 0.9910 0.9838 0.8765; neighbours 4 O at 1.75 Å
Ge ×4 at 0.7649 0.4682 0.6221; neighbours 4 O at 1.75 Å
O ×4 at 0.5145 0.7061 0.8953; neighbours 1 Ge at 1.75 Å, 1 Zn at 1.96 Å, 4 K at 2.60–3.29 Å
O ×4 at 0.5272 0.1757 0.9696; neighbours 1 Ge at 1.76 Å, 1 Zn at 1.96 Å, 4 K at 2.68–3.34 Å
O ×4 at 0.6003 0.6097 0.0899; neighbours 1 Ge at 1.76 Å, 1 Zn at 1.96 Å, 3 K at 2.61–2.74 Å
O ×4 at 0.5844 0.1024 0.7917; neighbours 1 Ge at 1.75 Å, 1 Zn at 1.97 Å, 4 K at 2.59–3.53 Å
O ×4 at 0.8404 0.9107 0.8510; neighbours 1 Ge at 1.76 Å, 1 Zn at 1.94 Å, 4 K at 2.71–3.24 Å
O ×4 at 0.6945 0.1933 0.1702; neighbours 1 Ge at 1.75 Å, 1 Zn at 1.95 Å, 4 K at 2.66–3.43 Å
O ×4 at 0.6930 0.6624 0.6941; neighbours 1 Ge at 1.75 Å, 1 Zn at 1.96 Å, 5 K at 2.60–3.46 Å
O ×4 at 0.6754 0.4119 0.5328; neighbours 1 Ge at 1.75 Å, 1 Zn at 1.96 Å, 4 K at 2.75–3.24 Å
Volume 119.9 Å³ per formula unit, formation energy -2.023 eV/atom

---

K2ZrGe2O7
Space group C2/c (No. 15), 48 atoms in the conventional cell
Cell: a = 9.945 Å, b = 5.524 Å, c = 12.868 Å, β = 105.18 °
K ×8 at 0.6507 0.2921 0.1807; neighbours 11 O at 2.67–3.46 Å
Zr ×4 at 0.2500 0.7500 0.5000; neighbours 6 O at 2.07–2.11 Å
Ge ×8 at 0.9638 0.7186 0.6218; neighbours 4 O at 1.72–1.78 Å
O ×8 at 0.1318 0.9394 0.9598; neighbours 1 Ge at 1.72 Å, 1 Zr at 2.07 Å, 3 K at 2.92–3.41 Å
O ×8 at 0.1222 0.4482 0.8709; neighbours 1 Ge at 1.74 Å, 1 Zr at 2.11 Å, 3 K at 2.86–2.94 Å
O ×4 at 0.0000 0.8613 0.7500; neighbours 2 Ge at 1.78 Å, 4 K at 2.72–3.46 Å
O ×8 at 0.6270 0.8425 0.1024; neighbours 1 Ge at 1.74 Å, 1 Zr at 2.08 Å, 3 K at 2.67–3.19 Å
Volume 170.6 Å³ per formula unit, formation energy -2.544 eV/atom

---

KPrGeSe4
Space group P2_1 (No. 4), 14 atoms in the conventional cell
Cell: a = 6.796 Å, b = 6.983 Å, c = 8.882 Å, β = 108.29 °
K ×2 at 0.7457 0.4942 0.4385; neighbours 8 Se at 3.30–3.87 Å
Pr ×2 at 0.7687 0.5002 0.9460; neighbours 7 Se at 2.98–3.13 Å
Ge ×2 at 0.7824 0.9677 0.1823; neighbours 4 Se at 2.31–2.35 Å
Se ×2 at 0.9908 0.2421 0.2180; neighbours 1 Ge at 2.34 Å, 2 Pr at 3.01 Å, 2 K at 3.43–3.48 Å
Se ×2 at 0.0343 0.7246 0.2324; neighbours 1 Ge at 2.35 Å, 2 Pr at 3.05 Å, 2 K at 3.40–3.47 Å
Se ×2 at 0.4154 0.4633 0.6479; neighbours 1 Ge at 2.31 Å, 1 Pr at 2.98 Å, 3 K at 3.34–3.87 Å
Se ×2 at 0.5749 0.9111 0.9198; neighbours 1 Ge at 2.35 Å, 2 Pr at 3.00–3.13 Å, 1 K at 3.30 Å
Volume 200.1 Å³ per formula unit, formation energy -1.332 eV/atom

* * *

Crystal structure (±0.7 kcal/mol per atom)

K3GeS3
Space group C2/m (No. 12), 28 atoms in the conventional cell
Cell: a = 8.631 Å, b = 12.270 Å, c = 8.106 Å, β = 116.43 °
K ×4 at 0.2167 0.0000 0.6850; neighbours 6 S at 3.20–3.34 Å
K ×4 at 0.7500 0.7500 0.0000; neighbours 6 S at 3.16–3.49 Å
K ×4 at 0.5000 0.1669 0.5000; neighbours 6 S at 3.11–3.32 Å
Ge ×4 at 0.8818 0.0000 0.8441; neighbours 3 S at 2.22 Å, 1 Ge at 2.44 Å
S ×8 at 0.5970 0.3521 0.3014; neighbours 1 Ge at 2.22 Å, 6 K at 3.11–3.49 Å
S ×4 at 0.6305 0.0000 0.8590; neighbours 1 Ge at 2.23 Å, 6 K at 3.20–3.33 Å
Volume 192.2 Å³ per formula unit, formation energy -199 kcal/mol